## Relaxed crystal structures (computed, machine-learned potential, ±1.2 kcal/mol per atom)

### HfZn16
Space group Cmcm (No. 63), 68 atoms in the conventional cell
Cell: a = 7.740 Å, b = 11.385 Å, c = 11.733 Å
Hf ×4 at 0.0000 0.4536 0.2500; neighbours 15 Zn at 2.80–2.98 Å
Zn ×16 at 0.1688 0.3122 0.4298; neighbours 11 Zn at 2.51–3.04 Å, 1 Hf at 2.96 Å
Zn ×16 at 0.2046 0.0541 0.3664; neighbours 10 Zn at 2.61–3.04 Å, 1 Hf at 2.90 Å
Zn ×8 at 0.8366 0.8566 0.2500; neighbours 9 Zn at 2.53–2.87 Å, 1 Hf at 2.83 Å
Zn ×8 at 0.0000 0.3214 0.8607; neighbours 9 Zn at 2.60–2.78 Å, 1 Hf at 2.87 Å
Zn ×8 at 0.0000 0.8815 0.4685; neighbours 12 Zn at 2.61–2.87 Å
Zn ×4 at 0.0000 0.2079 0.2500; neighbours 8 Zn at 2.73–2.75 Å, 1 Hf at 2.80 Å
Zn ×4 at 0.0000 0.5000 0.5000; neighbours 10 Zn at 2.61–2.84 Å, 2 Hf at 2.98 Å
Volume 258.5 Å³ per formula unit, formation energy -25 kcal/mol

### HfZn
Space group Pm-3m (No. 221), 2 atoms in the conventional cell
Cell: a = 3.285 Å
Hf ×1 at 0.0000 0.0000 0.0000; neighbours 8 Zn at 2.84 Å, 6 Hf at 3.28 Å
Zn ×1 at 0.5000 0.5000 0.5000; neighbours 8 Hf at 2.84 Å
Volume 35.4 Å³ per formula unit, formation energy -10 kcal/mol
Same arrangement of atoms: ErCu, SmTe, MgLu, MgTb